Crystal structures (calculated, ±1.2 kcal/mol per atom)

### Na6Sc3NbSi2P4O24
Space group P1 (No. 1), 120 atoms in the conventional cell
Cell: a = 8.936 Å, b = 8.936 Å, c = 21.913 Å, α = 89.66 °, β = 89.73 °, γ = 60.08 °
Na: neighbours 6 to 8 O at 2.29–3.04 Å
Sc: neighbours 6 O at 1.93–2.23 Å
Nb: neighbours 6 O at 1.85–2.13 Å
Si: neighbours 4 O at 1.57–1.71 Å
P: neighbours 4 O at 1.50–1.59 Å
O: neighbours 0 to 1 Si at 1.57–1.71 Å, 0 to 1 Sc at 1.93–2.23 Å, 0 to 3 Na at 2.29–3.04 Å, 0 to 1 P at 1.50–1.59 Å, 0 to 1 Nb at 1.85–2.13 Å
Volume 505.5 Å³ per formula unit, formation energy -2732 kcal/mol

### Li11V16O32
Space group P-1 (No. 2), 59 atoms in the conventional cell
Cell: a = 8.197 Å, b = 8.303 Å, c = 10.089 Å, α = 113.47 °, β = 113.20 °, γ = 91.08 °
Li ×2 at 0.8463 0.1358 0.2180; neighbours 6 O at 1.94–2.37 Å
Li ×2 at 0.8114 0.3150 0.8756; neighbours 4 O at 1.93–1.97 Å
Li ×2 at 0.0810 0.0571 0.3865; neighbours 4 O at 1.84–1.99 Å
Li ×2 at 0.5561 0.5823 0.3868; neighbours 4 O at 1.83–1.99 Å
Li ×1 at 0.5000 0.0000 0.0000; neighbours 6 O at 2.10–2.13 Å
Li ×2 at 0.6326 0.3427 0.2203; neighbours 6 O at 1.93–2.31 Å
V ×1 at 0.0000 0.5000 0.5000; neighbours 6 O at 1.91–1.98 Å
V ×2 at 0.7619 0.7431 0.0015; neighbours 6 O at 1.81–2.02 Å, 2 V at 2.87 Å
V ×2 at 0.8794 0.6302 0.2544; neighbours 6 O at 1.98–2.03 Å
V ×1 at 0.0000 0.0000 0.0000; neighbours 6 O at 1.97–2.04 Å, 2 V at 2.87 Å
V ×2 at 0.1342 0.3820 0.2574; neighbours 6 O at 1.96–2.06 Å, 1 V at 2.87 Å
V ×2 at 0.2514 0.7525 0.5040; neighbours 6 O at 1.96–2.03 Å
V ×1 at 0.5000 0.0000 0.5000; neighbours 6 O at 1.88–1.99 Å
V ×2 at 0.3695 0.1203 0.2472; neighbours 6 O at 1.96–2.07 Å
V ×1 at 0.5000 0.5000 0.0000; neighbours 6 O at 1.98–2.04 Å
V ×2 at 0.6197 0.8681 0.2460; neighbours 6 O at 1.98–2.04 Å
O ×2 at 0.8599 0.8627 0.2375; neighbours 3 V at 1.97–2.01 Å, 2 Li at 1.99–2.35 Å
O ×2 at 0.0073 0.7371 0.4977; neighbours 3 V at 1.98–2.03 Å, 2 Li at 1.98–2.37 Å
O ×2 at 0.7532 0.9799 0.9902; neighbours 2 Li at 1.94–2.12 Å, 3 V at 1.98–2.02 Å
O ×2 at 0.8915 0.3918 0.2651; neighbours 3 V at 1.96–2.03 Å, 2 Li at 1.98 Å
O ×2 at 0.8860 0.8664 0.7635; neighbours 2 Li at 1.96–2.13 Å, 3 V at 1.97–2.06 Å
O ×2 at 0.2347 0.5089 0.5029; neighbours 3 V at 1.91–2.05 Å, 2 Li at 1.99–2.31 Å
O ×2 at 0.9770 0.7494 0.9897; neighbours 3 V at 1.81–2.06 Å, 1 Li at 1.97 Å
O ×2 at 0.1268 0.6231 0.2685; neighbours 1 Li at 1.95 Å, 3 V at 1.96–1.98 Å
O ×2 at 0.3660 0.3585 0.2391; neighbours 3 V at 1.99–2.01 Å, 2 Li at 1.99–2.27 Å
O ×2 at 0.2518 0.4815 0.9858; neighbours 3 V at 1.92–2.00 Å, 1 Li at 1.95 Å
O ×2 at 0.3871 0.8915 0.2615; neighbours 1 Li at 1.93 Å, 3 V at 1.97–1.99 Å
O ×2 at 0.5021 0.2269 0.4818; neighbours 1 Li at 1.83 Å, 3 V at 1.96 Å
O ×2 at 0.4749 0.2519 0.9942; neighbours 2 Li at 1.93–2.13 Å, 3 V at 1.96–2.04 Å
O ×2 at 0.6237 0.1165 0.2522; neighbours 3 Li at 2.00–2.10 Å, 3 V at 2.03–2.07 Å
O ×2 at 0.3726 0.3773 0.7624; neighbours 2 Li at 1.95–2.26 Å, 3 V at 1.98–2.01 Å
O ×2 at 0.7218 0.0009 0.4858; neighbours 1 Li at 1.84 Å, 3 V at 1.88–2.01 Å
Volume 566.2 Å³ per formula unit, formation energy -3417 kcal/mol

### NdS3
Space group P6_3mc (No. 186), 8 atoms in the conventional cell
Cell: a = 5.439 Å, c = 6.703 Å
Nd ×2 at 0.3333 0.6667 0.8541; neighbours 9 S at 2.87 Å
S ×6 at 0.1659 0.3319 0.2152; neighbours 3 Nd at 2.87 Å
Volume 85.9 Å³ per formula unit, formation energy -103 kcal/mol
Same arrangement of atoms: LaSe3, PrS3, PmS3

### Na2HgAsF6
Space group P1 (No. 1), 10 atoms in the conventional cell
Cell: a = 5.327 Å, b = 5.872 Å, c = 6.297 Å, α = 116.42 °, β = 108.12 °, γ = 92.62 °
Na ×1 at 0.1956 0.7480 0.5236; neighbours 5 F at 2.19–2.36 Å
Na ×1 at 0.7658 0.1683 0.4997; neighbours 5 F at 2.25–2.45 Å
Hg ×1 at 0.5466 0.4877 0.0566; neighbours 3 F at 2.22–2.59 Å
As ×1 at 0.9940 0.0085 0.0206; neighbours 4 F at 1.76–2.02 Å
F ×1 at 0.9040 0.3669 0.3060; neighbours 2 Na at 2.22–2.27 Å, 1 Hg at 2.42 Å
F ×1 at 0.3236 0.1804 0.2367; neighbours 1 As at 1.76 Å, 1 Na at 2.45 Å
F ×1 at 0.1264 0.7286 0.8681; neighbours 1 As at 1.80 Å, 1 Na at 2.36 Å
F ×1 at 0.9831 0.8916 0.2512; neighbours 1 As at 1.88 Å, 2 Na at 2.26–2.34 Å
F ×1 at 0.1052 0.1321 0.8034; neighbours 1 As at 2.02 Å, 2 Na at 2.28–2.35 Å, 1 Hg at 2.59 Å
F ×1 at 0.5557 0.7878 0.4340; neighbours 2 Na at 2.19–2.25 Å, 1 Hg at 2.22 Å
Volume 163.7 Å³ per formula unit, formation energy -488 kcal/mol

### TaH35Si2C12N4
Space group P-1 (No. 2), 108 atoms in the conventional cell
Cell: a = 8.094 Å, b = 9.830 Å, c = 13.924 Å, α = 71.71 °, β = 87.29 °, γ = 67.26 °
Ta ×2 at 0.1926 0.0782 0.1906; neighbours 4 N at 1.97–2.09 Å, 1 C at 2.21 Å
Si ×2 at 0.4539 0.7582 0.2317; neighbours 1 N at 1.73 Å, 3 C at 1.84–1.88 Å
Si ×2 at 0.8216 0.2166 0.6009; neighbours 1 N at 1.72 Å, 3 C at 1.87 Å
H ×2 at 0.0861 0.3236 0.3690; neighbours 1 C at 1.10 Å
H ×2 at 0.4263 0.2793 0.0232; neighbours 1 C at 1.10 Å
H ×2 at 0.0857 0.5623 0.4720; neighbours 1 C at 1.09 Å
H ×2 at 0.9543 0.0440 0.3978; neighbours 1 C at 1.09 Å
H ×2 at 0.2010 0.2542 0.9228; neighbours 1 C at 1.10 Å
H ×2 at 0.9950 0.3724 0.2438; neighbours 1 C at 1.09 Å
H ×2 at 0.3619 0.0982 0.4354; neighbours 1 C at 1.10 Å
H ×2 at 0.3475 0.8396 0.5159; neighbours 1 C at 1.09 Å
H ×2 at 0.0083 0.7323 0.0270; neighbours 1 C at 1.09 Å
H ×2 at 0.3035 0.7873 0.8004; neighbours 1 C at 1.10 Å
H ×2 at 0.3928 0.9438 0.0502; neighbours 1 C at 1.09 Å
H ×2 at 0.0468 0.4343 0.9331; neighbours 1 C at 1.10 Å
H ×2 at 0.6286 0.6890 0.8588; neighbours 1 C at 1.09 Å
H ×2 at 0.8977 0.8924 0.4776; neighbours 1 C at 1.09 Å
H ×2 at 0.4580 0.6467 0.5140; neighbours 1 C at 1.09 Å
H ×2 at 0.6999 0.7551 0.3350; neighbours 1 C at 1.09 Å
H ×2 at 0.5235 0.8266 0.6651; neighbours 1 C at 1.10 Å
H ×2 at 0.8120 0.5940 0.7360; neighbours 1 C at 1.10 Å
H ×2 at 0.3009 0.6418 0.1482; neighbours 1 C at 1.09 Å
H ×2 at 0.4766 0.9851 0.3575; neighbours 1 C at 1.09 Å
H ×2 at 0.5339 0.9808 0.1225; neighbours 1 C at 1.09 Å
H ×2 at 0.2753 0.5074 0.4032; neighbours 1 C at 1.09 Å
H ×2 at 0.7314 0.3044 0.4156; neighbours 1 C at 1.09 Å
H ×2 at 0.8560 0.9491 0.3445; neighbours 1 C at 1.09 Å
H ×2 at 0.9395 0.3757 0.6618; neighbours 1 C at 1.09 Å
H ×2 at 0.5362 0.5607 0.1433; neighbours 1 C at 1.09 Å
H ×2 at 0.4398 0.5006 0.2570; neighbours 1 C at 1.09 Å
H ×2 at 0.7836 0.6176 0.2699; neighbours 1 C at 1.09 Å
H ×2 at 0.7418 0.5421 0.9735; neighbours 1 C at 1.10 Å
H ×2 at 0.1794 0.0544 0.8172; neighbours 1 C at 1.10 Å
H ×2 at 0.7151 0.2846 0.0676; neighbours 1 C at 1.10 Å
H ×2 at 0.8195 0.3320 0.1539; neighbours 1 C at 1.09 Å
H ×2 at 0.8495 0.0225 0.0528; neighbours 1 C at 1.10 Å
H ×2 at 0.6729 0.5769 0.3809; neighbours 1 C at 1.09 Å
H ×2 at 0.0358 0.8790 0.1381; neighbours 1 C at 1.09 Å
C ×2 at 0.5727 0.0629 0.8731; neighbours 2 H at 1.09 Å, 1 Si at 1.84 Å, 1 Ta at 2.21 Å
C ×2 at 0.9125 0.9814 0.1301; neighbours 3 H at 1.09 Å, 1 N at 1.45 Å
C ×2 at 0.0492 0.0686 0.5950; neighbours 3 H at 1.09 Å, 1 Si at 1.87 Å
C ×2 at 0.2125 0.7602 0.8572; neighbours 3 H at 1.09 Å, 1 N at 1.45 Å
C ×2 at 0.4299 0.6011 0.1914; neighbours 3 H at 1.09 Å, 1 Si at 1.88 Å
C ×2 at 0.8803 0.6743 0.7085; neighbours 3 H at 1.09 Å, 1 N at 1.45 Å
C ×2 at 0.6046 0.8969 0.6425; neighbours 3 H at 1.09 Å, 1 N at 1.46 Å
C ×2 at 0.1006 0.3076 0.9702; neighbours 3 H at 1.09 Å, 1 N at 1.46 Å
C ×2 at 0.3156 0.3319 0.0658; neighbours 3 H at 1.09 Å, 1 N at 1.46 Å
C ×2 at 0.6721 0.6690 0.3120; neighbours 3 H at 1.09 Å, 1 Si at 1.87 Å
C ×2 at 0.3265 0.7372 0.5142; neighbours 3 H at 1.09 Å, 1 Si at 1.88 Å
C ×2 at 0.1480 0.6024 0.4034; neighbours 3 H at 1.09 Å, 1 Si at 1.87 Å
N ×2 at 0.8200 0.7329 0.9279; neighbours 2 C at 1.46 Å, 1 Ta at 2.03 Å
N ×2 at 0.2328 0.1706 0.2895; neighbours 2 C at 1.45 Å, 1 Ta at 1.97 Å
N ×2 at 0.9500 0.1027 0.1515; neighbours 2 C at 1.45 Å, 1 Ta at 1.97 Å
N ×2 at 0.2719 0.8506 0.2905; neighbours 2 Si at 1.72 Å, 1 Ta at 2.09 Å
Volume 483.4 Å³ per formula unit, formation energy -247 kcal/mol

### CoH8Br2O4
Space group P2_1/c (No. 14), 30 atoms in the conventional cell
Cell: a = 6.132 Å, b = 7.091 Å, c = 8.512 Å, β = 110.36 °
Co ×2 at 0.0000 0.0000 0.0000; neighbours 4 O at 2.07 Å, 2 Br at 2.61 Å
H ×4 at 0.3581 0.7123 0.5086; neighbours 1 O at 0.97 Å
H ×4 at 0.3228 0.7422 0.6759; neighbours 1 O at 0.97 Å
H ×4 at 0.8901 0.5626 0.1615; neighbours 1 O at 0.97 Å
H ×4 at 0.1018 0.4252 0.2151; neighbours 1 O at 0.97 Å
Br ×4 at 0.3276 0.2458 0.5791; neighbours 1 Co at 2.61 Å
O ×4 at 0.2372 0.7194 0.5581; neighbours 2 H at 0.97 Å, 1 Co at 2.07 Å
O ×4 at 0.0067 0.5051 0.2580; neighbours 2 H at 0.97 Å, 1 Co at 2.07 Å
Volume 173.5 Å³ per formula unit, formation energy -362 kcal/mol

### Li3Zn3Ti6O16
Space group P2_1 (No. 4), 56 atoms in the conventional cell
Cell: a = 8.348 Å, b = 8.348 Å, c = 8.367 Å, β = 90.22 °
Li ×2 at 0.8740 0.3781 0.8719; neighbours 6 O at 2.08–2.13 Å
Li ×2 at 0.2520 0.4985 0.0014; neighbours 4 O at 1.96–1.99 Å
Li ×2 at 0.3760 0.6230 0.6235; neighbours 6 O at 2.08–2.13 Å
Ti ×2 at 0.8640 0.1344 0.6269; neighbours 6 O at 1.85–2.08 Å
Ti ×2 at 0.8657 0.8820 0.3617; neighbours 6 O at 1.84–2.09 Å
Ti ×2 at 0.8868 0.6269 0.1158; neighbours 6 O at 1.85–2.06 Å
Ti ×2 at 0.3680 0.8649 0.8810; neighbours 6 O at 1.86–2.05 Å
Ti ×2 at 0.3797 0.1263 0.1339; neighbours 6 O at 1.89–2.07 Å, 1 Ti at 2.84 Å
Ti ×2 at 0.3814 0.3691 0.3714; neighbours 6 O at 1.92–2.09 Å, 1 Ti at 2.84 Å
Zn ×2 at 0.7523 0.4983 0.4938; neighbours 4 O at 1.95–1.97 Å
Zn ×2 at 0.9983 0.7534 0.7472; neighbours 4 O at 1.96 Å
Zn ×2 at 0.4970 0.2485 0.7549; neighbours 4 O at 1.96 Å
O ×2 at 0.8600 0.3910 0.1255; neighbours 2 Ti at 1.92–1.98 Å, 1 Zn at 1.96 Å, 1 Li at 2.13 Å
O ×2 at 0.8610 0.6288 0.8917; neighbours 2 Ti at 1.89–2.02 Å, 1 Zn at 1.97 Å, 1 Li at 2.10 Å
O ×2 at 0.8609 0.8892 0.6117; neighbours 1 Zn at 1.97 Å, 3 Ti at 2.04–2.09 Å
O ×2 at 0.8758 0.8588 0.1428; neighbours 2 Ti at 1.84–1.95 Å, 2 Li at 1.99–2.10 Å
O ×2 at 0.8789 0.1080 0.3901; neighbours 2 Ti at 1.90–2.00 Å, 1 Zn at 1.96 Å, 1 Li at 2.13 Å
O ×2 at 0.8872 0.6385 0.3606; neighbours 1 Zn at 1.97 Å, 3 Ti at 2.04–2.08 Å
O ×2 at 0.8915 0.3573 0.6213; neighbours 2 Ti at 1.88–2.04 Å, 1 Zn at 1.97 Å, 1 Li at 2.11 Å
O ×2 at 0.8931 0.1238 0.8572; neighbours 2 Ti at 1.85–1.94 Å, 2 Li at 1.99–2.13 Å
O ×2 at 0.3564 0.6176 0.3756; neighbours 2 Ti at 1.85–2.09 Å, 1 Zn at 1.97 Å, 1 Li at 2.08 Å
O ×2 at 0.3577 0.3748 0.6136; neighbours 2 Ti at 1.88–2.04 Å, 1 Zn at 1.96 Å, 1 Li at 2.08 Å
O ×2 at 0.3595 0.1105 0.8883; neighbours 1 Zn at 1.97 Å, 3 Ti at 2.05 Å
O ×2 at 0.3732 0.1283 0.3597; neighbours 2 Ti at 1.89–2.01 Å, 1 Zn at 1.95 Å, 1 Li at 2.10 Å
O ×2 at 0.3737 0.8913 0.1101; neighbours 2 Ti at 1.93–1.97 Å, 1 Zn at 1.96 Å, 1 Li at 2.08 Å
O ×2 at 0.3924 0.3619 0.1302; neighbours 1 Li at 1.96 Å, 3 Ti at 1.97–2.02 Å
O ×2 at 0.3902 0.6429 0.8764; neighbours 2 Ti at 1.86–1.93 Å, 2 Li at 1.97–2.13 Å
O ×2 at 0.3896 0.8738 0.6439; neighbours 2 Ti at 1.92–1.99 Å, 1 Zn at 1.95 Å, 1 Li at 2.10 Å
Volume 291.5 Å³ per formula unit, formation energy -1846 kcal/mol

### Rb2AuTaF6
Space group Fm-3m (No. 225), 40 atoms in the conventional cell
Cell: a = 10.009 Å
Rb ×8 at 0.2500 0.2500 0.2500; neighbours 12 F at 3.59 Å
Ta ×4 at 0.5000 0.0000 0.0000; neighbours 6 F at 1.89 Å
Au ×4 at 0.0000 0.5000 0.5000
F ×24 at 0.6892 0.5000 0.5000; neighbours 1 Ta at 1.89 Å, 4 Rb at 3.59 Å
Volume 250.7 Å³ per formula unit, formation energy -583 kcal/mol